# Crystal structures (computed, ±0.05 eV/atom)

### Mg2AlCr3S8
Space group R-3m (No. 166), 42 atoms in the conventional cell
Cell: a = 7.162 Å, c = 17.496 Å
Mg ×6; neighbours 4 S at 2.40 Å
Al ×3; neighbours 6 S at 2.40 Å
Cr ×9; neighbours 6 S at 2.41 Å
S ×6; neighbours 1 Mg at 2.41 Å, 3 Cr at 2.41 Å
S ×18; neighbours 1 Mg at 2.40 Å, 1 Al at 2.40 Å, 2 Cr at 2.42 Å
Volume 259.1 Å³ per formula unit, formation energy -1.243 eV/atom

### K2MnH8P4O16
Space group Pnma (No. 62), 124 atoms in the conventional cell
Cell: a = 9.617 Å, b = 11.136 Å, c = 13.417 Å
K ×4; neighbours 8 O at 2.69–3.30 Å
K ×4; neighbours 7 O at 2.68–2.95 Å
Mn ×4; neighbours 6 O at 2.14–2.24 Å
P ×8; neighbours 4 O at 1.48–1.60 Å
P ×8; neighbours 4 O at 1.49–1.61 Å
H ×8; neighbours 1 O at 0.98 Å
H ×8; neighbours 1 O at 1.01 Å
H ×8; neighbours 1 O at 1.01 Å
H ×8; neighbours 1 O at 0.97 Å
O ×4; neighbours 2 H at 0.98 Å, 1 Mn at 2.19 Å, 1 K at 2.94 Å
O ×8; neighbours 1 P at 1.51 Å, 1 Mn at 2.16 Å, 1 K at 2.82 Å
O ×8; neighbours 1 H at 1.01 Å, 1 P at 1.56 Å, 1 K at 2.70 Å
O ×8; neighbours 1 P at 1.48 Å, 1 K at 2.68 Å
O ×8; neighbours 1 H at 1.01 Å, 1 P at 1.55 Å, 1 K at 2.69 Å
O ×8; neighbours 1 P at 1.49 Å
O ×4; neighbours 2 H at 0.97 Å, 1 Mn at 2.24 Å, 2 K at 2.94–3.30 Å
O ×8; neighbours 2 P at 1.60 Å
O ×8; neighbours 1 P at 1.51 Å, 1 Mn at 2.14 Å, 2 K at 2.95–3.02 Å
Volume 359.2 Å³ per formula unit, formation energy -2.009 eV/atom